Crystal structures (computed, machine-learned potential, ±0.07 eV per atom)

La3Pt4Zn4
Space group Immm (No. 71), 22 atoms in the conventional cell
Cell: a = 4.147 Å, b = 7.454 Å, c = 14.333 Å
La ×2; neighbours 6 Pt at 3.06–3.11 Å, 8 Zn at 3.55 Å, 6 La at 4.14 Å
La ×4; neighbours 8 Pt at 3.06–3.95 Å, 6 Zn at 3.16–3.20 Å, 5 La at 3.62–4.15 Å
Zn ×8; neighbours 4 Pt at 2.60–2.77 Å, 1 Zn at 2.88 Å, 5 La at 3.16–3.55 Å
Pt ×4; neighbours 6 Zn at 2.60–2.77 Å, 5 La at 3.06–3.95 Å
Pt ×4; neighbours 2 Zn at 2.63 Å, 1 Pt at 2.95 Å, 6 La at 3.06–3.12 Å
Volume 221.5 Å³ per formula unit, formation energy -9.26 eV per formula unit

LaPu3
Space group P6_3/mmc (No. 194), 8 atoms in the conventional cell
Cell: a = 7.004 Å, c = 5.605 Å
La ×2; neighbours 12 Pu at 3.50 Å, 6 La at 4.92 Å
Pu ×6; neighbours 8 Pu at 3.36–3.64 Å, 4 La at 3.50 Å
Volume 119.0 Å³ per formula unit, formation energy 0.36 eV per formula unit
Same arrangement of atoms: NbRh3, Mg3Y

RbLaS2
Space group R-3m (No. 166), 12 atoms in the conventional cell
Cell: a = 4.276 Å, c = 22.740 Å
Rb ×3; neighbours 6 S at 3.35 Å
La ×3; neighbours 6 S at 2.91 Å
S ×6; neighbours 3 La at 2.91 Å, 3 Rb at 3.35 Å
Volume 120.0 Å³ per formula unit, formation energy -8.62 eV per formula unit
Same arrangement of atoms: RbYS2, TlSbTe2, RbCeS2, KYbO2

Crystal structures (±5 kJ/mol per atom)

La7Rh3
Space group P6_3mc (No. 186), 20 atoms in the conventional cell
Cell: a = 10.185 Å, c = 6.467 Å
La ×2 at 0.6667 0.3333 0.5665; neighbours 3 Rh at 2.94 Å, 12 La at 3.65–4.07 Å
La ×6 at 0.8749 0.7498 0.7814; neighbours 4 Rh at 2.96–3.78 Å, 11 La at 3.78–3.93 Å
La ×6 at 0.4599 0.9197 0.5921; neighbours 4 Rh at 2.89–3.63 Å, 11 La at 3.53–4.07 Å
Rh ×6 at 0.1886 0.3771 0.8401; neighbours 9 La at 2.89–3.78 Å
Volume 290.5 Å³ per formula unit, formation energy -443 kJ/mol

---

La4Rh3
Space group I-43d (No. 220), 28 atoms in the conventional cell
Cell: a = 8.931 Å
La ×16 at 0.4429 0.9429 0.5571; neighbours 6 Rh at 2.85–3.36 Å, 11 La at 3.59–4.13 Å
Rh ×12 at 0.5000 0.2500 0.6250; neighbours 8 La at 2.85–3.36 Å
Volume 178.1 Å³ per formula unit, formation energy -403 kJ/mol

---

LaRh
Space group Cmcm (No. 63), 8 atoms in the conventional cell
Cell: a = 3.961 Å, b = 11.151 Å, c = 4.224 Å
La ×4 at 0.0000 0.6393 0.7500; neighbours 7 Rh at 2.95–3.21 Å, 10 La at 3.76–4.22 Å
Rh ×4 at 0.0000 0.9128 0.7500; neighbours 2 Rh at 2.87 Å, 7 La at 2.95–3.21 Å
Volume 46.6 Å³ per formula unit, formation energy -123 kJ/mol

---

La2Rh7
Space group P6_3/mmc (No. 194), 36 atoms in the conventional cell
Cell: a = 5.288 Å, c = 26.178 Å
La ×4 at 0.3333 0.6667 0.0292; neighbours 12 Rh at 3.03–3.38 Å, 4 La at 3.41–3.79 Å
La ×4 at 0.6667 0.3333 0.6739; neighbours 18 Rh at 3.06–3.51 Å, 2 La at 3.79–3.98 Å
Rh ×4 at 0.0000 0.0000 0.1676; neighbours 9 Rh at 2.62–3.05 Å, 3 La at 3.06 Å
Rh ×6 at 0.6667 0.8333 0.7500; neighbours 8 Rh at 2.64 Å, 4 La at 3.31 Å
Rh ×12 at 0.3329 0.1665 0.0860; neighbours 7 Rh at 2.61–2.72 Å, 5 La at 3.03–3.51 Å
Rh ×4 at 0.6667 0.3333 0.3331; neighbours 9 Rh at 2.61–3.05 Å, 3 La at 3.06 Å
Rh ×2 at 0.0000 0.0000 0.5000; neighbours 6 Rh at 2.72 Å, 6 La at 3.15 Å
Volume 158.5 Å³ per formula unit, formation energy -347 kJ/mol

---

La3Rh2
Space group R-3 (No. 148), 45 atoms in the conventional cell
Cell: a = 8.950 Å, c = 16.991 Å
La ×3 at 0.0000 0.0000 0.0000; neighbours 6 Rh at 3.07 Å, 8 La at 3.45–3.53 Å
La ×6 at 0.6667 0.3333 0.5367; neighbours 6 Rh at 2.95–3.16 Å, 10 La at 3.45–4.14 Å
La ×18 at 0.9100 0.5942 0.9261; neighbours 5 Rh at 2.91–3.37 Å, 11 La at 3.53–4.15 Å
Rh ×18 at 0.2799 0.3538 0.7637; neighbours 8 La at 2.91–3.37 Å, 1 Rh at 3.02 Å
Volume 131.0 Å³ per formula unit, formation energy -273 kJ/mol

---

LaRhSb
Space group Pnma (No. 62), 12 atoms in the conventional cell
Cell: a = 7.511 Å, b = 4.651 Å, c = 7.837 Å
La ×4 at 0.5148 0.2500 0.3025; neighbours 6 Rh at 3.12–3.47 Å, 6 Sb at 3.24–3.34 Å, 6 La at 3.84–4.65 Å
Sb ×4 at 0.6859 0.2500 0.9105; neighbours 4 Rh at 2.70–2.84 Å, 6 La at 3.24–3.34 Å
Rh ×4 at 0.8077 0.2500 0.5844; neighbours 4 Sb at 2.70–2.84 Å, 6 La at 3.12–3.47 Å
Volume 68.4 Å³ per formula unit, formation energy -318 kJ/mol

---

LaRh3Si2
Space group Imma (No. 74), 24 atoms in the conventional cell
Cell: a = 7.121 Å, b = 9.751 Å, c = 5.598 Å
La ×4 at 0.0000 0.2500 0.7852; neighbours 12 Rh at 3.13–3.54 Å, 6 Si at 3.19–3.34 Å, 2 La at 3.58 Å
Si ×8 at 0.0000 0.0780 0.3009; neighbours 6 Rh at 2.41–2.46 Å, 3 La at 3.19–3.34 Å
Rh ×8 at 0.7168 0.0000 0.5000; neighbours 4 Si at 2.41–2.43 Å, 5 Rh at 2.82–3.09 Å, 4 La at 3.13–3.54 Å
Rh ×4 at 0.7500 0.2500 0.2500; neighbours 4 Si at 2.46 Å, 4 Rh at 2.82 Å, 4 La at 3.15–3.49 Å
Volume 97.2 Å³ per formula unit, formation energy -609 kJ/mol

---

LaRh3Si2
Space group P6/mmm (No. 191), 6 atoms in the conventional cell
Cell: a = 5.582 Å, c = 3.635 Å
La ×1 at 0.0000 0.0000 0.0000; neighbours 6 Si at 3.22 Å, 12 Rh at 3.33 Å, 2 La at 3.64 Å
Si ×2 at 0.6667 0.3333 0.0000; neighbours 6 Rh at 2.43 Å, 3 La at 3.22 Å
Rh ×3 at 0.5000 0.0000 0.5000; neighbours 4 Si at 2.43 Å, 4 Rh at 2.79 Å, 4 La at 3.33 Å
Volume 98.1 Å³ per formula unit, formation energy -585 kJ/mol